# Crystal structures (calculated, machine-learned potential, ±1.2 kcal/mol per atom)

### NaHfSnWO6
Space group F-43m (No. 216), 40 atoms in the conventional cell
Cell: a = 7.992 Å
Na ×4 at 0.0000 0.0000 0.5000; neighbours 12 O at 2.83 Å
Hf ×4 at 0.2500 0.2500 0.7500; neighbours 6 O at 2.06 Å
Sn ×4 at 0.5000 0.0000 0.5000; neighbours 12 O at 2.83 Å
W ×4 at 0.2500 0.7500 0.7500; neighbours 6 O at 1.94 Å
O ×24 at 0.0075 0.2500 0.2500; neighbours 1 W at 1.94 Å, 1 Hf at 2.06 Å, 2 Sn at 2.83 Å, 2 Na at 2.83 Å
Volume 127.6 Å³ per formula unit, formation energy -549 kcal/mol
Same arrangement of atoms: SrEuZrGeO6, KNdDySbO6, SrNiPrDyO6, KLaDyNbO6

---

### Ba2EuSbO6
Space group Fm-3m (No. 225), 40 atoms in the conventional cell
Cell: a = 8.464 Å
Ba ×8 at 0.2500 0.7500 0.7500; neighbours 12 O at 3.00 Å
Eu ×4 at 0.0000 0.0000 0.0000; neighbours 6 O at 2.25 Å
Sb ×4 at 0.0000 0.5000 0.0000; neighbours 6 O at 1.98 Å
O ×24 at 0.5000 0.7662 0.0000; neighbours 1 Sb at 1.98 Å, 1 Eu at 2.25 Å, 4 Ba at 3.00 Å
Volume 151.6 Å³ per formula unit, formation energy -671 kcal/mol
Same arrangement of atoms: Cs2AgGaI6, Sr2LaBiO6, K2TlInCl6, Cs2RbLuCl6

---

### Tl2MgH12Se2O14
Space group P2_1/c (No. 14), 62 atoms in the conventional cell
Cell: a = 6.260 Å, b = 12.494 Å, c = 9.354 Å, β = 105.28 °
Mg ×2 at 0.0000 0.5000 0.0000; neighbours 6 O at 2.03–2.08 Å
Tl ×4 at 0.6500 0.1550 0.8660; neighbours 5 O at 2.74–3.12 Å
H ×4 at 0.6808 0.4154 0.7879; neighbours 1 O at 0.98 Å
H ×4 at 0.9026 0.3776 0.7554; neighbours 1 O at 0.98 Å
H ×4 at 0.0658 0.4029 0.2606; neighbours 1 O at 0.98 Å
H ×4 at 0.9948 0.3137 0.1405; neighbours 1 O at 0.98 Å
H ×4 at 0.6602 0.5559 0.0979; neighbours 1 O at 0.98 Å
H ×4 at 0.6671 0.6394 0.9758; neighbours 1 O at 0.98 Å
Se ×4 at 0.2659 0.3667 0.5903; neighbours 4 O at 1.63 Å
O ×4 at 0.4298 0.2647 0.5867; neighbours 1 Se at 1.64 Å, 2 Tl at 2.94 Å
O ×4 at 0.2236 0.4344 0.4360; neighbours 1 Se at 1.63 Å, 1 Tl at 3.12 Å
O ×4 at 0.3924 0.4458 0.7269; neighbours 1 Se at 1.64 Å, 1 Tl at 2.74 Å
O ×4 at 0.0310 0.3239 0.6170; neighbours 1 Se at 1.64 Å, 1 Tl at 2.88 Å
O ×4 at 0.8348 0.3962 0.8347; neighbours 2 H at 0.98 Å, 1 Mg at 2.07 Å
O ×4 at 0.9725 0.3891 0.1605; neighbours 2 H at 0.98 Å, 1 Mg at 2.08 Å
O ×4 at 0.7073 0.5660 0.0074; neighbours 2 H at 0.98 Å, 1 Mg at 2.03 Å
Volume 352.9 Å³ per formula unit, formation energy -862 kcal/mol

---

### SmTe2
Space group P4/nmm (No. 129), 6 atoms in the conventional cell, origin choice 2
Cell: a = 4.405 Å, c = 8.978 Å
Sm ×2 at 0.7500 0.7500 0.7242; neighbours 9 Te at 3.20–3.31 Å, 4 Sm at 4.40 Å
Te ×2 at 0.7500 0.2500 0.0000; neighbours 4 Te at 3.11 Å, 4 Sm at 3.31 Å
Te ×2 at 0.7500 0.7500 0.3681; neighbours 5 Sm at 3.20–3.22 Å
Volume 87.1 Å³ per formula unit, formation energy -101 kcal/mol
Same arrangement of atoms: ThSb2, LuTe2, NdTe2, UTe2